# Lowest-energy products of mixtures of solids, 0 K (calculated, machine-learned potential)

3 ReS2 + 4 La ⟶ 3 Re + 2 La2S3   -447 ± 10 kcal/mol
2 Sb2O5 + Ru ⟶ RuO2 + 4 SbO2   -28 ± 7 kcal/mol
BiCl3 + DyCl3: no products of lower energy found


ReS2 + Lu2S3: no products of lower energy found
PbF2 + Pd: no products of lower energy found
4 RuF3 + 3 U = 4 Ru + 3 UF4   -33.34 ± 0.4 eV
Au2O3 + CO2: no products of lower energy found
SrO + Sn: no products of lower energy found
As2S3 + 6 Tl = 2 As + 3 Tl2S   -1.70 ± 0.4 eV
Tb2S3 + ThS2: no products of lower energy found
3 TlCl + La = 3 Tl + LaCl3   -4.85 ± 0.14 eV